Relaxed crystal structures (calculated, from a machine-learned potential, ±0.05 eV/atom)

### LiGaGeO4
Space group R-3 (No. 148), 126 atoms in the conventional cell
Cell: a = 13.882 Å, c = 9.258 Å
Li ×18 at 0.8770 0.3548 0.5879; neighbours 4 O at 1.86–2.00 Å
Ga ×18 at 0.8792 0.3501 0.9150; neighbours 4 O at 1.79–1.87 Å
Ge ×18 at 0.8062 0.7844 0.9187; neighbours 4 O at 1.72–1.78 Å
O ×18 at 0.7906 0.5538 0.9080; neighbours 2 Ga at 1.79–1.81 Å, 1 Li at 1.86 Å
O ×18 at 0.7471 0.2063 0.5761; neighbours 1 Ge at 1.73 Å, 1 Ga at 1.87 Å, 1 Li at 1.95 Å
O ×18 at 0.6604 0.9940 0.7369; neighbours 1 Ge at 1.72 Å, 1 Ga at 1.86 Å, 1 Li at 1.91 Å
O ×18 at 0.2070 0.0946 0.0699; neighbours 2 Ge at 1.77–1.78 Å, 1 Li at 2.00 Å
Volume 85.8 Å³ per formula unit, formation energy -2.206 eV/atom
Same arrangement of atoms: LiAlGeO4, LiCoSiO4, LiFeSiO4, LiAlVO4

### LuMn6GaGe5
Space group P6mm (No. 183), 13 atoms in the conventional cell
Cell: a = 5.175 Å, c = 8.115 Å
Lu ×1 at 0.0000 0.0000 0.0052; neighbours 7 Ge at 2.79–2.99 Å, 1 Ga at 2.80 Å, 12 Mn at 3.25–3.32 Å
Mn ×3 at 0.0000 0.5000 0.7498; neighbours 6 Ge at 2.52–2.69 Å, 4 Mn at 2.59 Å, 2 Lu at 3.32 Å
Mn ×3 at 0.0000 0.5000 0.2475; neighbours 4 Ge at 2.50 Å, 4 Mn at 2.59 Å, 2 Ga at 2.72 Å, 2 Lu at 3.25 Å
Ga ×1 at 0.0000 0.0000 0.3498; neighbours 1 Ge at 2.52 Å, 6 Mn at 2.72 Å, 1 Lu at 2.80 Å
Ge ×2 at 0.6667 0.3333 0.9998; neighbours 6 Mn at 2.50–2.52 Å, 3 Lu at 2.99 Å
Ge ×2 at 0.6667 0.3333 0.4963; neighbours 6 Mn at 2.51–2.54 Å
Ge ×1 at 0.0000 0.0000 0.6610; neighbours 1 Ga at 2.52 Å, 6 Mn at 2.69 Å, 1 Lu at 2.79 Å
Volume 188.2 Å³ per formula unit, formation energy -0.324 eV/atom
Same arrangement of atoms: TmMn6GaGe5

### Mg3Ga2Ge3O12
Space group Ia-3d (No. 230), 160 atoms in the conventional cell
Cell: a = 11.817 Å
Mg ×24 at 0.3750 0.0000 0.7500; neighbours 8 O at 2.24–2.35 Å
Ga ×16 at 0.7500 0.2500 0.2500; neighbours 6 O at 1.95 Å
Ge ×24 at 0.7500 0.3750 0.5000; neighbours 4 O at 1.75 Å
O ×96 at 0.9445 0.1533 0.4719; neighbours 1 Ge at 1.75 Å, 1 Ga at 1.95 Å, 2 Mg at 2.24–2.35 Å
Volume 206.3 Å³ per formula unit, formation energy -2.405 eV/atom
Same arrangement of atoms: Ag2Ca3Ge3O12, Mn3Al2Ge3O12, Li3Ho3Te2O12, Mg3Mo2Ge3O12

### MnGaGe
Space group P4/nmm (No. 129), 6 atoms in the conventional cell, origin choice 2
Cell: a = 3.908 Å, c = 5.873 Å
Mn ×2 at 0.7500 0.2500 0.0000; neighbours 4 Ge at 2.56 Å, 4 Ga at 2.63 Å, 4 Mn at 2.76 Å
Ga ×2 at 0.7500 0.7500 0.7011; neighbours 5 Ge at 2.47–2.77 Å, 4 Mn at 2.63 Å
Ge ×2 at 0.7500 0.7500 0.2804; neighbours 5 Ga at 2.47–2.77 Å, 4 Mn at 2.56 Å
Volume 44.8 Å³ per formula unit, formation energy -0.156 eV/atom
Same arrangement of atoms: MgAgSb

### Mn6GaGe
Space group P-6m2 (No. 187), 8 atoms in the conventional cell
Cell: a = 5.287 Å, c = 4.279 Å
Mn ×3 at 0.0038 0.5019 0.0000; neighbours 14 Mn at 2.61–3.74 Å, 2 Ga at 2.64 Å, 2 Ge at 2.64 Å
Mn ×3 at 0.6627 0.8313 0.5000; neighbours 14 Mn at 2.61–3.74 Å, 2 Ge at 2.64 Å, 2 Ga at 2.64 Å
Ga ×1 at 0.6667 0.3333 0.5000; neighbours 12 Mn at 2.64 Å
Ge ×1 at 0.0000 0.0000 0.0000; neighbours 12 Mn at 2.64 Å
Volume 103.6 Å³ per formula unit, formation energy -0.087 eV/atom

### Mn3Ga2Ge3O12
Space group Ia-3d (No. 230), 160 atoms in the conventional cell
Cell: a = 11.962 Å
Mn ×24 at 0.1250 0.0000 0.2500; neighbours 8 O at 2.28–2.40 Å
Ga ×16 at 0.0000 0.0000 0.0000; neighbours 6 O at 1.96 Å
Ge ×24 at 0.3750 0.0000 0.2500; neighbours 4 O at 1.75 Å
O ×96 at 0.0977 0.1966 0.2800; neighbours 1 Ge at 1.75 Å, 1 Ga at 1.96 Å, 2 Mn at 2.28–2.40 Å
Volume 214.0 Å³ per formula unit, formation energy -2.136 eV/atom
Same arrangement of atoms: Li3Pr3Te2O12, Mn3Al2Si3O12, Ca3Cr2Ge3O12, Na3Fe2Ge3O12

### Mo8Ga40Ge
Space group R-3 (No. 148), 147 atoms in the conventional cell
Cell: a = 13.889 Å, c = 15.250 Å
Ga ×3 at 0.0000 0.0000 0.5000; neighbours 12 Ga at 2.91 Å
Ga ×9 at 0.6667 0.8333 0.3333; neighbours 2 Mo at 2.56 Å, 8 Ga at 2.78–2.84 Å
Ga ×18 at 0.2424 0.1321 0.4975; neighbours 2 Mo at 2.66–2.68 Å, 9 Ga at 2.81–3.02 Å
Ga ×18 at 0.9873 0.1153 0.3452; neighbours 2 Mo at 2.59–2.68 Å, 8 Ga at 2.80–2.98 Å
Ga ×18 at 0.6548 0.6418 0.5672; neighbours 2 Mo at 2.58–2.60 Å, 7 Ga at 2.77–3.02 Å
Ga ×18 at 0.8186 0.0029 0.2193; neighbours 2 Mo at 2.54–2.58 Å, 6 Ga at 2.75–2.95 Å
Ga ×18 at 0.5089 0.1889 0.4468; neighbours 2 Mo at 2.63–2.67 Å, 5 Ga at 2.71–2.95 Å, 1 Ge at 2.72 Å
Ga ×18 at 0.2029 0.8441 0.6720; neighbours 2 Mo at 2.60 Å, 7 Ga at 2.71–2.98 Å
Ge ×3 at 0.6667 0.3333 0.3333; neighbours 6 Ga at 2.72 Å, 2 Mo at 3.30 Å
Mo ×6 at 0.0000 0.0000 0.2165; neighbours 9 Ga at 2.54–2.63 Å, 1 Ge at 3.30 Å
Mo ×18 at 0.3114 0.0166 0.4042; neighbours 10 Ga at 2.56–2.68 Å
Volume 849.3 Å³ per formula unit, formation energy -0.172 eV/atom
Same arrangement of atoms: Mo8Ga40Sn

### GaMo4GeS8
Space group Cm (No. 8), 28 atoms in the conventional cell
Cell: a = 11.506 Å, b = 6.856 Å, c = 9.010 Å, β = 127.95 °
Ga ×2 at 0.5812 0.5000 0.0085; neighbours 3 S at 2.46–2.51 Å
Ge ×2 at 0.8910 0.5000 0.0389; neighbours 3 S at 2.30–2.32 Å, 1 Mo at 2.67 Å
Mo ×2 at 0.2961 0.5000 0.4107; neighbours 6 S at 2.35–2.61 Å, 2 Mo at 2.78 Å
Mo ×4 at 0.5073 0.2916 0.4189; neighbours 6 S at 2.35–2.59 Å, 3 Mo at 2.69–2.86 Å
Mo ×2 at 0.1095 0.0000 0.7297; neighbours 3 S at 2.29–2.32 Å, 1 Ge at 2.67 Å, 2 Mo at 2.69 Å
S ×2 at 0.8492 0.5000 0.2580; neighbours 1 Ge at 2.30 Å, 1 Ga at 2.46 Å, 2 Mo at 2.48 Å
S ×4 at 0.0738 0.2645 0.1949; neighbours 1 Ge at 2.32 Å, 1 Ga at 2.51 Å, 2 Mo at 2.59–2.61 Å
S ×2 at 0.1821 0.5000 0.5777; neighbours 3 Mo at 2.53–2.56 Å
S ×2 at 0.2135 0.0000 0.5765; neighbours 3 Mo at 2.32–2.35 Å
S ×4 at 0.9487 0.2560 0.6253; neighbours 3 Mo at 2.29–2.39 Å
S ×2 at 0.3215 0.5000 0.1714; neighbours 3 Mo at 2.35–2.39 Å
Volume 280.2 Å³ per formula unit, formation energy -0.622 eV/atom